Crystal structure (computed, from a machine-learned potential, ±0.7 kcal/mol per atom)

Sr2MgCoZrO6
Space group P-1 (No. 2), 11 atoms in the conventional cell
Cell: a = 5.344 Å, b = 5.534 Å, c = 6.181 Å, α = 115.84 °, β = 108.41 °, γ = 90.92 °
Sr ×2; neighbours 7 O at 2.42–3.04 Å
Mg ×1; neighbours 6 O at 2.02–2.22 Å
Zr ×1; neighbours 6 O at 2.02–2.15 Å
Co ×1; neighbours 4 O at 2.01–2.04 Å
O ×2; neighbours 1 Mg at 2.02 Å, 1 Co at 2.04 Å, 1 Zr at 2.15 Å, 2 Sr at 2.53–2.70 Å
O ×2; neighbours 1 Co at 2.01 Å, 1 Mg at 2.02 Å, 1 Zr at 2.14 Å, 2 Sr at 2.54–2.69 Å
O ×2; neighbours 1 Zr at 2.02 Å, 1 Mg at 2.22 Å, 3 Sr at 2.42–3.04 Å
Volume 153.5 Å³ per formula unit, formation energy -705 kcal/mol